# Crystal structures (computed, from a machine-learned potential, ±1.2 kcal/mol per atom)

CoHPNO4
Space group P2_1 (No. 4), 16 atoms in the conventional cell
Cell: a = 5.256 Å, b = 6.199 Å, c = 5.771 Å, β = 91.54 °
Co ×2 at 0.6731 0.5352 0.3843; neighbours 1 N at 1.93 Å, 4 O at 1.95–2.49 Å
P ×2 at 0.8061 0.0380 0.3008; neighbours 4 O at 1.49–1.68 Å
H ×2 at 0.7468 0.6102 0.9374; neighbours 1 N at 1.03 Å
N ×2 at 0.7363 0.6824 0.0969; neighbours 1 H at 1.03 Å, 1 O at 1.33 Å, 1 Co at 1.93 Å
O ×2 at 0.7212 0.2545 0.2193; neighbours 1 P at 1.49 Å, 1 Co at 2.00 Å
O ×2 at 0.7611 0.8930 0.0575; neighbours 1 N at 1.33 Å, 1 P at 1.68 Å
O ×2 at 0.0868 0.0121 0.3525; neighbours 1 P at 1.51 Å, 1 Co at 1.95 Å
O ×2 at 0.3601 0.4271 0.5237; neighbours 1 P at 1.52 Å, 2 Co at 1.97–2.49 Å
Volume 94.0 Å³ per formula unit, formation energy -229 kcal/mol

CoH14PN4O7
Space group P2_1 (No. 4), 54 atoms in the conventional cell
Cell: a = 8.203 Å, b = 7.930 Å, c = 8.461 Å, β = 94.67 °
Co ×2 at 0.6270 0.7007 0.7311; neighbours 1 N at 1.82 Å, 2 H at 1.94–1.96 Å, 2 O at 1.97–2.05 Å, 1 P at 2.27 Å
P ×2 at 0.7744 0.6803 0.5167; neighbours 1 H at 1.40 Å, 2 O at 1.51 Å, 1 Co at 2.27 Å
H ×2 at 0.5711 0.8164 0.0058; neighbours 1 O at 0.97 Å
H ×2 at 0.9182 0.1914 0.7364; neighbours 1 N at 1.03 Å
H ×2 at 0.3816 0.8732 0.5954; neighbours 1 O at 1.00 Å
H ×2 at 0.7008 0.0735 0.5087; neighbours 1 N at 1.02 Å
H ×2 at 0.0718 0.1068 0.4446; neighbours 1 P at 1.40 Å
H ×2 at 0.5453 0.1391 0.6009; neighbours 1 N at 1.02 Å
H ×2 at 0.6156 0.4558 0.7039; neighbours 1 Co at 1.96 Å
H ×2 at 0.1164 0.3053 0.1333; neighbours 1 N at 1.02 Å
H ×2 at 0.5384 0.4751 0.7454; neighbours 1 Co at 1.94 Å
H ×2 at 0.7847 0.5457 0.0250; neighbours 1 O at 0.97 Å
H ×2 at 0.2458 0.3928 0.7210; neighbours 1 O at 1.01 Å
H ×2 at 0.9158 0.6115 0.8084; neighbours 1 N at 1.01 Å
H ×2 at 0.7546 0.5206 0.2033; neighbours 1 O at 0.97 Å
H ×2 at 0.3984 0.8421 0.9123; neighbours 1 O at 0.99 Å
N ×2 at 0.9136 0.3198 0.7562; neighbours 1 H at 1.03 Å
N ×2 at 0.6447 0.1794 0.5464; neighbours 2 H at 1.02 Å, 1 O at 1.45 Å
N ×2 at 0.1881 0.5390 0.8887; neighbours 2 O at 1.18–1.38 Å
N ×2 at 0.8282 0.6936 0.8375; neighbours 2 H at 1.01 Å, 1 Co at 1.82 Å
O ×2 at 0.7969 0.8586 0.4594; neighbours 1 P at 1.51 Å
O ×2 at 0.4261 0.7561 0.5983; neighbours 1 H at 1.00 Å, 1 N at 1.45 Å, 1 Co at 1.97 Å
O ×2 at 0.7178 0.9088 0.1625; neighbours 1 H at 1.01 Å, 1 N at 1.38 Å
O ×2 at 0.6821 0.5632 0.3981; neighbours 1 P at 1.52 Å
O ×2 at 0.7722 0.4605 0.1060; neighbours 2 H at 0.97 Å
O ×2 at 0.7864 0.0618 0.9734; neighbours 1 N at 1.18 Å
O ×2 at 0.4999 0.7739 0.9177; neighbours 2 H at 0.97–0.99 Å, 1 Co at 2.05 Å
Volume 274.3 Å³ per formula unit, formation energy -256 kcal/mol

CoH21PN5O7
Space group P2_1/c (No. 14), 140 atoms in the conventional cell
Cell: a = 8.474 Å, b = 14.651 Å, c = 9.714 Å, β = 121.66 °
Co ×4 at 0.6959 0.1600 0.7742; neighbours 5 N at 1.94–1.96 Å, 1 O at 1.95 Å
P ×4 at 0.6357 0.3735 0.7671; neighbours 4 O at 1.53–1.57 Å
H ×4 at 0.9854 0.0833 0.9849; neighbours 1 N at 1.02 Å
H ×4 at 0.8198 0.6950 0.9054; neighbours 1 O at 0.98 Å
H ×4 at 0.8187 0.5349 0.9786; neighbours 1 O at 0.98 Å
H ×4 at 0.7089 0.7881 0.8513; neighbours 1 O at 0.98 Å
H ×4 at 0.6109 0.9952 0.6945; neighbours 1 N at 1.02 Å
H ×4 at 0.4686 0.8206 0.5274; neighbours 1 N at 1.02 Å
H ×4 at 0.5779 0.6650 0.6946; neighbours 1 N at 1.02 Å
H ×4 at 0.4502 0.2526 0.5494; neighbours 1 N at 1.03 Å
H ×4 at 0.5418 0.5580 0.7212; neighbours 1 N at 1.02 Å
H ×4 at 0.3149 0.9561 0.4152; neighbours 1 N at 1.03 Å
H ×4 at 0.4151 0.6068 0.5421; neighbours 1 N at 1.02 Å
H ×4 at 0.3758 0.1462 0.5143; neighbours 1 N at 1.02 Å
H ×4 at 0.1637 0.9893 0.2310; neighbours 1 N at 1.02 Å
H ×4 at 0.2586 0.4208 0.4705; neighbours 1 O at 0.99 Å
H ×4 at 0.9902 0.1881 0.0408; neighbours 1 N at 1.02 Å
H ×4 at 0.1803 0.4965 0.3380; neighbours 1 O at 0.98 Å
H ×4 at 0.0946 0.7325 0.2465; neighbours 1 N at 1.02 Å
H ×4 at 0.1828 0.7974 0.4073; neighbours 1 N at 1.03 Å
H ×4 at 0.9972 0.5892 0.1136; neighbours 1 O at 0.98 Å
H ×4 at 0.0124 0.8380 0.2337; neighbours 1 N at 1.02 Å
H ×4 at 0.1363 0.6137 0.4333; neighbours 1 N at 1.02 Å
N ×4 at 0.9046 0.1331 0.9894; neighbours 3 H at 1.02 Å, 1 Co at 1.94 Å
N ×4 at 0.4906 0.1859 0.5538; neighbours 3 H at 1.02 Å, 1 Co at 1.96 Å
N ×4 at 0.2916 0.9612 0.3003; neighbours 3 H at 1.02 Å, 1 Co at 1.94 Å
N ×4 at 0.4770 0.6172 0.6637; neighbours 3 H at 1.02 Å, 1 Co at 1.96 Å
N ×4 at 0.1287 0.7982 0.2849; neighbours 3 H at 1.02 Å, 1 Co at 1.95 Å
O ×4 at 0.7867 0.7469 0.8321; neighbours 2 H at 0.98 Å
O ×4 at 0.6903 0.2801 0.8588; neighbours 1 P at 1.57 Å, 1 Co at 1.95 Å
O ×4 at 0.6444 0.4468 0.8834; neighbours 1 P at 1.53 Å
O ×4 at 0.4374 0.3649 0.6205; neighbours 1 P at 1.53 Å
O ×4 at 0.2274 0.6039 0.2867; neighbours 1 P at 1.54 Å
O ×4 at 0.1421 0.4472 0.3822; neighbours 2 H at 0.98 Å
O ×4 at 0.8675 0.5950 0.0258; neighbours 2 H at 0.98 Å
Volume 256.6 Å³ per formula unit, formation energy -710 kcal/mol

CoRe3H22N6O14
Space group C2/c (No. 15), 184 atoms in the conventional cell
Cell: a = 9.953 Å, b = 12.615 Å, c = 14.725 Å, β = 102.99 °
Co ×4 at 0.2500 0.7500 0.5000; neighbours 6 N at 1.96 Å
Re ×8 at 0.7172 0.1497 0.8571; neighbours 4 O at 1.72 Å
Re ×4 at 0.5000 0.4509 0.7500; neighbours 4 O at 1.73 Å
H ×8 at 0.4147 0.9891 0.8179; neighbours 1 O at 0.97 Å
H ×8 at 0.3872 0.8773 0.8536; neighbours 1 O at 0.97 Å
H ×8 at 0.7283 0.0672 0.5625; neighbours 1 N at 1.02 Å
H ×8 at 0.4053 0.8262 0.6461; neighbours 1 N at 1.02 Å
H ×8 at 0.5366 0.3623 0.4515; neighbours 1 N at 1.02 Å
H ×8 at 0.3754 0.7001 0.6620; neighbours 1 N at 1.02 Å
H ×8 at 0.6022 0.1397 0.5822; neighbours 1 N at 1.02 Å
H ×8 at 0.5300 0.3023 0.5488; neighbours 1 N at 1.02 Å
H ×8 at 0.5923 0.0887 0.4788; neighbours 1 N at 1.02 Å
H ×8 at 0.2589 0.7897 0.6694; neighbours 1 N at 1.02 Å
H ×8 at 0.1295 0.9070 0.5493; neighbours 1 N at 1.02 Å
N ×8 at 0.5948 0.3391 0.5142; neighbours 3 H at 1.02 Å, 1 Co at 1.96 Å
N ×8 at 0.3312 0.7687 0.6334; neighbours 3 H at 1.02 Å, 1 Co at 1.96 Å
N ×8 at 0.6582 0.1234 0.5339; neighbours 3 H at 1.02 Å, 1 Co at 1.96 Å
O ×8 at 0.1313 0.8726 0.7276; neighbours 1 Re at 1.73 Å
O ×8 at 0.4548 0.9338 0.8613; neighbours 2 H at 0.97 Å
O ×8 at 0.3576 0.7320 0.8613; neighbours 1 Re at 1.73 Å
O ×8 at 0.7709 0.0416 0.9277; neighbours 1 Re at 1.72 Å
O ×8 at 0.5889 0.2152 0.8966; neighbours 1 Re at 1.73 Å
O ×8 at 0.6577 0.1071 0.7433; neighbours 1 Re at 1.73 Å
O ×8 at 0.0648 0.0312 0.8454; neighbours 1 Re at 1.73 Å
Volume 450.4 Å³ per formula unit, formation energy -982 kcal/mol

CoH22N5S2O9
Space group P2_12_12_1 (No. 19), 156 atoms in the conventional cell
Cell: a = 6.801 Å, b = 12.109 Å, c = 22.726 Å
Co ×4 at 0.8363 0.3963 0.2114; neighbours 1 H at 1.49 Å, 2 N at 1.76–1.91 Å, 1 S at 2.29 Å
H ×4 at 0.7297 0.1573 0.4110
H ×4 at 0.9141 0.6389 0.9061
H ×4 at 0.6325 0.1326 0.4036
H ×4 at 0.1378 0.0863 0.5869
H ×4 at 0.1585 0.3671 0.3384; neighbours 1 O at 0.97 Å
H ×4 at 0.3073 0.4302 0.4758; neighbours 1 N at 1.02 Å
H ×4 at 0.6742 0.1619 0.2459; neighbours 1 O at 0.98 Å
H ×4 at 0.9508 0.0897 0.9747; neighbours 1 N at 1.03 Å
H ×4 at 0.3203 0.2329 0.1397
H ×4 at 0.0632 0.0456 0.2113; neighbours 1 N at 1.02 Å
H ×4 at 0.1024 0.2766 0.9344; neighbours 1 O at 0.97 Å
H ×4 at 0.5818 0.6621 0.7636; neighbours 1 Co at 1.49 Å
H ×4 at 0.0529 0.3949 0.0404; neighbours 1 O at 0.97 Å
H ×4 at 0.9203 0.2799 0.1296; neighbours 1 N at 1.04 Å
H ×4 at 0.2544 0.8137 0.4545; neighbours 1 O at 0.98 Å
H ×4 at 0.0479 0.2727 0.0230; neighbours 1 O at 0.98 Å
H ×4 at 0.6944 0.1700 0.3134; neighbours 1 O at 0.96 Å
H ×4 at 0.3889 0.1938 0.2904; neighbours 1 O at 1.02 Å
H ×4 at 0.2840 0.1635 0.4814; neighbours 1 N at 1.05 Å
H ×4 at 0.0360 0.3928 0.3939; neighbours 1 O at 0.97 Å
H ×4 at 0.2421 0.5273 0.4005; neighbours 1 O at 0.99 Å
H ×4 at 0.6621 0.6787 0.3458
S ×4 at 0.9015 0.6190 0.2002; neighbours 1 O at 1.59 Å, 1 N at 1.61 Å, 1 S at 2.03 Å
S ×4 at 0.8040 0.5181 0.1352; neighbours 1 S at 2.03 Å, 1 Co at 2.29 Å
N ×4 at 0.2704 0.7609 0.9660; neighbours 1 H at 1.05 Å, 1 O at 1.21 Å
N ×4 at 0.2154 0.4883 0.9852; neighbours 1 H at 1.02 Å, 1 N at 1.40 Å, 1 O at 1.43 Å
N ×4 at 0.8512 0.5333 0.2524; neighbours 1 H at 1.02 Å, 1 S at 1.61 Å, 1 Co at 1.91 Å
N ×4 at 0.8551 0.2729 0.1707; neighbours 1 H at 1.04 Å, 1 O at 1.26 Å, 1 Co at 1.76 Å
N ×4 at 0.9110 0.0189 0.9964; neighbours 1 H at 1.03 Å, 1 O at 1.27 Å, 1 N at 1.40 Å
O ×4 at 0.7523 0.7197 0.2039; neighbours 1 H at 1.02 Å, 1 S at 1.59 Å
O ×4 at 0.9373 0.7257 0.0514; neighbours 1 N at 1.21 Å
O ×4 at 0.1856 0.6741 0.3175; neighbours 1 N at 1.26 Å
O ×4 at 0.0004 0.3240 0.0529; neighbours 2 H at 0.97 Å
O ×4 at 0.6059 0.2939 0.0453; neighbours 2 H at 0.97 Å
O ×4 at 0.5447 0.5377 0.9787; neighbours 1 N at 1.27 Å
O ×4 at 0.6012 0.1546 0.2828; neighbours 2 H at 0.96–0.98 Å
O ×4 at 0.1090 0.4269 0.3623; neighbours 2 H at 0.97 Å
O ×4 at 0.3091 0.5708 0.4312; neighbours 1 H at 0.99 Å, 1 N at 1.43 Å
Volume 467.9 Å³ per formula unit, formation energy -293 kcal/mol

CoH20N2S2O14
Space group P2_1/c (No. 14), 78 atoms in the conventional cell
Cell: a = 6.261 Å, b = 12.311 Å, c = 9.080 Å, β = 107.22 °
Co ×2 at 0.0000 0.0000 0.0000; neighbours 6 O at 2.07–2.10 Å
H ×4 at 0.3239 0.1463 0.0217; neighbours 1 O at 0.98 Å
H ×4 at 0.3419 0.0574 0.9050; neighbours 1 O at 0.98 Å
H ×4 at 0.6804 0.0879 0.7757; neighbours 1 O at 0.98 Å
H ×4 at 0.9058 0.1189 0.7420; neighbours 1 O at 0.97 Å
H ×4 at 0.9965 0.8110 0.8588; neighbours 1 O at 0.98 Å
H ×4 at 0.9450 0.9019 0.7331; neighbours 1 O at 0.98 Å
H ×4 at 0.5459 0.3201 0.9283; neighbours 1 N at 1.03 Å
H ×4 at 0.6081 0.2918 0.7650; neighbours 1 N at 1.02 Å
H ×4 at 0.8087 0.3295 0.9268; neighbours 1 N at 1.02 Å
H ×4 at 0.6234 0.4207 0.8286; neighbours 1 N at 1.03 Å
S ×4 at 0.7344 0.6301 0.9136; neighbours 4 O at 1.46–1.49 Å
N ×4 at 0.6462 0.3402 0.8609; neighbours 4 H at 1.02 Å
O ×4 at 0.3019 0.0688 0.9999; neighbours 2 H at 0.98 Å, 1 Co at 2.07 Å
O ×4 at 0.8366 0.1081 0.8239; neighbours 2 H at 0.97 Å, 1 Co at 2.10 Å
O ×4 at 0.0363 0.8850 0.8387; neighbours 2 H at 0.98 Å, 1 Co at 2.10 Å
O ×4 at 0.5866 0.7221 0.9250; neighbours 1 S at 1.49 Å
O ×4 at 0.7850 0.5644 0.0535; neighbours 1 S at 1.46 Å
O ×4 at 0.6136 0.5629 0.7794; neighbours 1 S at 1.48 Å
O ×4 at 0.9417 0.6737 0.8894; neighbours 1 S at 1.48 Å
Volume 334.2 Å³ per formula unit, formation energy -1012 kcal/mol